# Crystal structures (computed, machine-learned potential, ±0.03 eV/atom)

Na7La2Zr2Si3P3O24
Space group P1 (No. 1), 123 atoms in the conventional cell
Cell: a = 9.063 Å, b = 9.221 Å, c = 22.142 Å, α = 89.65 °, β = 89.83 °, γ = 60.82 °
Na: neighbours 6 to 8 O at 2.14–3.02 Å
La: neighbours 7 to 8 O at 2.25–3.16 Å
Zr: neighbours 6 O at 2.00–2.24 Å
Si: neighbours 4 O at 1.59–1.68 Å
P: neighbours 4 O at 1.50–1.57 Å
O: neighbours 0 to 1 P at 1.50–1.57 Å, 0 to 1 Zr at 2.00–2.24 Å, 0 to 3 Na at 2.14–3.02 Å, 0 to 1 Si at 1.59–1.68 Å, 0 to 2 La at 2.25–3.16 Å
Volume 538.5 Å³ per formula unit, formation energy -3.019 eV/atom

Li2NiP2O7
Space group P2_1/c (No. 14), 48 atoms in the conventional cell
Cell: a = 8.015 Å, b = 4.942 Å, c = 13.500 Å, β = 110.62 °
Li ×4 at 0.5215 0.1641 0.6624; neighbours 4 O at 1.87–2.27 Å
Li ×4 at 0.0652 0.7462 0.8541; neighbours 4 O at 1.99–2.13 Å
Ni ×4 at 0.7779 0.2360 0.8634; neighbours 6 O at 2.01–2.19 Å
P ×4 at 0.6865 0.6914 0.7015; neighbours 4 O at 1.51–1.60 Å
P ×4 at 0.8014 0.7509 0.5228; neighbours 4 O at 1.50–1.62 Å
O ×4 at 0.4997 0.2228 0.7968; neighbours 1 P at 1.51 Å, 2 Li at 1.90–2.27 Å, 1 Ni at 2.09 Å
O ×4 at 0.7133 0.5899 0.9231; neighbours 1 P at 1.50 Å, 1 Li at 1.87 Å, 1 Ni at 2.07 Å
O ×4 at 0.6604 0.7854 0.5834; neighbours 2 P at 1.60–1.62 Å
O ×4 at 0.7465 0.3970 0.7113; neighbours 1 P at 1.52 Å, 2 Li at 2.04–2.13 Å, 1 Ni at 2.13 Å
O ×4 at 0.8196 0.8814 0.7777; neighbours 1 P at 1.52 Å, 1 Li at 1.99 Å, 1 Ni at 2.19 Å
O ×4 at 0.8168 0.4506 0.5049; neighbours 1 P at 1.52 Å, 1 Ni at 2.04 Å, 1 Li at 2.07 Å
O ×4 at 0.0284 0.3734 0.9020; neighbours 1 P at 1.51 Å, 1 Ni at 2.01 Å, 1 Li at 2.01 Å
Volume 125.1 Å³ per formula unit, formation energy -2.389 eV/atom

LiTi2P3O12
Space group Pca2_1 (No. 29), 72 atoms in the conventional cell
Cell: a = 8.531 Å, b = 11.848 Å, c = 8.568 Å
Li ×4 at 0.9679 0.9275 0.7827; neighbours 4 O at 1.91–1.99 Å
Ti ×4 at 0.0011 0.3732 0.5332; neighbours 6 O at 1.89–1.98 Å
Ti ×4 at 0.0049 0.8599 0.4608; neighbours 6 O at 1.82–2.04 Å
P ×4 at 0.7876 0.2544 0.2500; neighbours 4 O at 1.50–1.54 Å
P ×4 at 0.3549 0.3971 0.3889; neighbours 4 O at 1.51–1.56 Å
P ×4 at 0.8536 0.8956 0.1079; neighbours 4 O at 1.51–1.55 Å
O ×4 at 0.4114 0.2759 0.4297; neighbours 1 P at 1.56 Å, 1 Ti at 1.82 Å
O ×4 at 0.6085 0.3283 0.8491; neighbours 1 P at 1.51 Å, 1 Ti at 1.91 Å
O ×4 at 0.8146 0.3245 0.6451; neighbours 1 P at 1.50 Å, 1 Ti at 1.95 Å
O ×4 at 0.1788 0.4023 0.4047; neighbours 1 P at 1.51 Å, 1 Ti at 1.91 Å
O ×4 at 0.0983 0.4214 0.7217; neighbours 1 P at 1.51 Å, 1 Ti at 1.90 Å
O ×4 at 0.0672 0.4761 0.0047; neighbours 1 P at 1.52 Å, 1 Ti at 1.89 Å
O ×4 at 0.9097 0.7792 0.0643; neighbours 1 P at 1.51 Å, 1 Ti at 1.98 Å
O ×4 at 0.1049 0.8272 0.6591; neighbours 1 P at 1.54 Å, 1 Ti at 1.94 Å, 1 Li at 1.98 Å
O ×4 at 0.1874 0.8233 0.3548; neighbours 1 P at 1.54 Å, 1 Ti at 1.85 Å
O ×4 at 0.8258 0.9046 0.6062; neighbours 1 P at 1.53 Å, 1 Li at 1.96 Å, 1 Ti at 2.04 Å
O ×4 at 0.9098 0.9298 0.2729; neighbours 1 P at 1.55 Å, 1 Ti at 1.98 Å, 1 Li at 1.99 Å
O ×4 at 0.9220 0.9794 0.9888; neighbours 1 P at 1.54 Å, 1 Li at 1.91 Å, 1 Ti at 2.02 Å
Volume 216.5 Å³ per formula unit, formation energy -2.821 eV/atom

PrMo6S8
Space group R-3 (No. 148), 45 atoms in the conventional cell
Cell: a = 9.036 Å, c = 11.462 Å
Pr ×3 at 0.6667 0.3333 0.3333; neighbours 8 S at 2.78–2.98 Å
Mo ×18 at 0.3155 0.4892 0.2636; neighbours 5 S at 2.39–2.58 Å, 4 Mo at 2.65–2.70 Å
S ×6 at 0.3333 0.6667 0.4241; neighbours 3 Mo at 2.39 Å, 1 Pr at 2.78 Å
S ×18 at 0.3771 0.0024 0.2493; neighbours 4 Mo at 2.44–2.58 Å, 1 Pr at 2.98 Å
Volume 270.2 Å³ per formula unit, formation energy -1.059 eV/atom
Same arrangement of atoms: EuMo6S8, TbMo6S8, LuMo6S8, SnMo6Se8